Crystal structures (calculated, machine-learned potential, ±0.03 eV per atom)

### K2HgCl4
Space group Pbam (No. 55), 14 atoms in the conventional cell
Cell: a = 7.664 Å, b = 11.662 Å, c = 4.383 Å
K ×4 at 0.0906 0.1796 0.5000; neighbours 7 Cl at 3.11–3.22 Å
Hg ×2 at 0.5000 0.0000 0.0000; neighbours 6 Cl at 2.42–2.89 Å
Cl ×4 at 0.7279 0.0597 0.5000; neighbours 2 Hg at 2.89 Å, 3 K at 3.11–3.22 Å
Cl ×4 at 0.3784 0.1917 0.0000; neighbours 1 Hg at 2.42 Å, 4 K at 3.11 Å
Volume 195.9 Å³ per formula unit, formation energy -11.51 eV per formula unit

### K2HgCl4O
Space group Pbam (No. 55), 32 atoms in the conventional cell
Cell: a = 7.746 Å, b = 11.910 Å, c = 8.477 Å
K ×4 at 0.5966 0.1771 0.5000; neighbours 7 Cl at 3.10–3.31 Å, 2 O at 3.14 Å
K ×4 at 0.5980 0.1790 0.0000; neighbours 2 O at 3.04 Å, 7 Cl at 3.10–3.30 Å
Hg ×4 at 0.5000 0.5000 0.2518; neighbours 6 Cl at 2.40–2.91 Å
Cl ×4 at 0.7371 0.4396 0.5000; neighbours 2 Hg at 2.88 Å, 3 K at 3.11–3.31 Å
Cl ×4 at 0.7393 0.4403 0.0000; neighbours 2 Hg at 2.91 Å, 3 K at 3.11–3.30 Å
Cl ×8 at 0.3897 0.3113 0.2502; neighbours 1 Hg at 2.40 Å, 4 K at 3.10 Å
O ×4 at 0.5000 0.0000 0.2396; neighbours 4 K at 3.04–3.14 Å
Volume 195.5 Å³ per formula unit, formation energy -9.20 eV per formula unit

### K2Hg2SCl4O3
Space group P2_1/m (No. 11), 24 atoms in the conventional cell
Cell: a = 9.458 Å, b = 5.918 Å, c = 10.128 Å, β = 110.15 °
K ×2 at 0.3982 0.7500 0.8242; neighbours 4 O at 2.76–2.88 Å, 5 Cl at 3.23–3.50 Å
K ×2 at 0.8690 0.7500 0.0501; neighbours 5 O at 2.54–3.23 Å, 4 Cl at 3.18–3.61 Å
Hg ×2 at 0.5904 0.2500 0.6309; neighbours 1 S at 2.36 Å, 4 Cl at 2.41–2.97 Å
Hg ×2 at 0.8834 0.7500 0.5272; neighbours 6 Cl at 2.32–3.23 Å
S ×2 at 0.3108 0.7500 0.1206; neighbours 3 O at 1.46 Å, 1 Hg at 2.36 Å
Cl ×2 at 0.5822 0.7500 0.6083; neighbours 4 Hg at 2.41–3.23 Å, 1 K at 3.23 Å
Cl ×2 at 0.1667 0.7500 0.4698; neighbours 4 Hg at 2.82–3.00 Å, 1 K at 3.50 Å
Cl ×2 at 0.9820 0.2500 0.2331; neighbours 1 Hg at 2.32 Å, 4 K at 3.44–3.61 Å
Cl ×2 at 0.2752 0.2500 0.7088; neighbours 1 Hg at 2.34 Å, 3 K at 3.18–3.25 Å
O ×2 at 0.8529 0.2500 0.9187; neighbours 1 S at 1.46 Å, 3 K at 2.54–3.23 Å
O ×4 at 0.6358 0.4545 0.9305; neighbours 1 S at 1.47 Å, 3 K at 2.75–2.88 Å
Volume 266.1 Å³ per formula unit, formation energy -17.35 eV per formula unit